Polymorphs of Rb3FeO3 (calculated, ±1.1 kcal/mol)

a) Cmce, 136.5 Å³ per formula unit, energy above the lowest 4.1 kcal/mol; a = 11.820 Å, b = 6.542 Å, c = 14.120 Å
   Rb (0.750, 0.464, 0.250): 6 O at 2.88–3.01 Å
   Rb (0.718, 0.500, 0.500): 4 O at 2.69–2.72 Å
   Rb (0.000, 0.691, 0.579): 6 O at 2.85–3.06 Å
   Fe (0.000, 0.742, 0.321): 4 O at 1.85–1.97 Å
   O (0.870, 0.696, 0.391): 1 Fe at 1.85 Å, 6 Rb at 2.69–3.06 Å
   O (0.500, 0.482, 0.729): 2 Fe at 1.93–1.97 Å, 4 Rb at 2.85–3.04 Å

b) C2/m, 138.1 Å³ per formula unit, energy above the lowest 0.0 kcal/mol; a = 7.421 Å, b = 11.407 Å, c = 6.714 Å, β = 103.5 °
   Rb (0.500, 0.237, 0.000): 6 O at 2.85–3.31 Å
   Rb (0.500, 0.312, 0.500): 6 O at 2.83–3.11 Å
   Rb (0.627, 0.000, 0.346): 5 O at 2.68–2.96 Å
   Fe (0.835, 0.000, 0.856): 4 O at 1.85–1.95 Å
   O (0.905, 0.000, 0.155): 2 Fe at 1.95 Å, 5 Rb at 2.68–3.31 Å
   O (0.286, 0.867, 0.264): 1 Fe at 1.85 Å, 6 Rb at 2.83–3.00 Å

c) P2_1/c, 144.5 Å³ per formula unit, energy above the lowest 3.2 kcal/mol; a = 7.535 Å, b = 12.362 Å, c = 6.994 Å, β = 117.4 °
   Rb (0.231, 0.046, 0.009): 5 O at 2.73–3.05 Å
   Rb (0.024, 0.327, 0.941): 4 O at 2.69–2.91 Å
   Rb (0.434, 0.799, 0.136): 6 O at 2.82–3.27 Å
   Fe (0.347, 0.553, 0.006): 4 O at 1.83–1.97 Å
   O (0.387, 0.402, 0.957): 2 Fe at 1.94–1.97 Å, 4 Rb at 2.83–3.03 Å
   O (0.851, 0.125, 0.728): 1 Fe at 1.86 Å, 6 Rb at 2.80–3.27 Å
   O (0.661, 0.420, 0.741): 1 Fe at 1.83 Å, 5 Rb at 2.69–3.02 Å